Crystal structure (calculated, ±0.03 eV/atom)

Na5AlTi7P12O48
Space group P1 (No. 1), 73 atoms in the conventional cell
Cell: a = 8.484 Å, b = 8.682 Å, c = 14.702 Å, α = 73.65 °, β = 89.94 °, γ = 60.88 °
Na: neighbours 6 to 8 O at 2.31–2.69 Å
Ti: neighbours 6 O at 1.84–2.03 Å
Al: neighbours 6 O at 1.83–1.96 Å
P: neighbours 4 O at 1.50–1.55 Å
O: neighbours 1 P at 1.50–1.55 Å, 0 to 1 Ti at 1.84–2.03 Å, 0 to 2 Na at 2.31–2.69 Å, 0 to 1 Al at 1.83–1.96 Å
Volume 895.8 Å³ per formula unit, formation energy -2.833 eV/atom

Crystal structures (±3 kJ/mol per atom)

Na3YAlP3O12
Space group P1 (No. 1), 120 atoms in the conventional cell
Cell: a = 8.702 Å, b = 8.783 Å, c = 21.856 Å, α = 90.46 °, β = 90.18 °, γ = 119.63 °
Na: neighbours 6 to 9 O at 2.25–3.04 Å
Y: neighbours 6 to 7 O at 2.09–3.03 Å
Al: neighbours 5 to 6 O at 1.80–2.07 Å
P: neighbours 4 O at 1.50–1.58 Å
O: neighbours 1 P at 1.50–1.58 Å, 0 to 2 Y at 2.09–3.03 Å, 0 to 3 Na at 2.25–3.04 Å, 0 to 1 Al at 1.80–2.07 Å
Volume 242.0 Å³ per formula unit, formation energy -5630 kJ/mol

Na7ZnAl3P6O24
Space group P1 (No. 1), 123 atoms in the conventional cell
Cell: a = 8.602 Å, b = 8.603 Å, c = 21.012 Å, α = 89.52 °, β = 89.52 °, γ = 60.01 °
Na: neighbours 6 to 9 O at 2.28–3.05 Å
Al: neighbours 6 O at 1.80–2.01 Å
Zn: neighbours 6 O at 1.95–2.22 Å
P: neighbours 4 O at 1.50–1.56 Å
O: neighbours 1 P at 1.50–1.56 Å, 0 to 1 Zn at 1.95–2.22 Å, 1 to 3 Na at 2.28–3.05 Å, 0 to 1 Al at 1.80–2.01 Å
Volume 448.9 Å³ per formula unit, formation energy -10788 kJ/mol

Rb14Na3Al17Si31O96
Space group P1 (No. 1), 161 atoms in the conventional cell
Cell: a = 17.265 Å, b = 17.539 Å, c = 17.586 Å, α = 91.37 °, β = 118.96 °, γ = 119.02 °
Rb: neighbours 3 to 6 O at 2.54–3.27 Å
Na: neighbours 4 to 5 O at 2.26–2.88 Å
Al: neighbours 4 O at 1.68–1.80 Å
Si: neighbours 4 O at 1.56–1.67 Å
O: neighbours 0 to 2 Si at 1.56–1.67 Å, 0 to 2 Al at 1.68–1.80 Å, 0 to 1 Na at 2.26–2.88 Å, 0 to 2 Rb at 2.54–3.27 Å
Volume 3833.9 Å³ per formula unit, formation energy -47537 kJ/mol

RbNa2Al3Si3O13
Space group Pc (No. 7), 44 atoms in the conventional cell
Cell: a = 5.154 Å, b = 8.024 Å, c = 16.011 Å, β = 108.53 °
Rb ×2 at 0.8661 0.9641 0.2324; neighbours 8 O at 2.93–3.52 Å
Na ×2 at 0.7186 0.6790 0.9981; neighbours 7 O at 2.33–2.78 Å
Na ×2 at 0.2187 0.6637 0.4955; neighbours 7 O at 2.34–2.86 Å
Al ×2 at 0.2518 0.9043 0.9994; neighbours 4 O at 1.74 Å
Al ×2 at 0.6239 0.6039 0.3527; neighbours 4 O at 1.71–1.75 Å
Al ×2 at 0.9048 0.6008 0.6434; neighbours 4 O at 1.72–1.75 Å
Si ×2 at 0.7549 0.8859 0.4974; neighbours 4 O at 1.62 Å
Si ×2 at 0.4115 0.6173 0.1406; neighbours 4 O at 1.60–1.63 Å
Si ×2 at 0.1165 0.6158 0.8557; neighbours 4 O at 1.60–1.63 Å
O ×2 at 0.4363 0.7897 0.0911; neighbours 1 Si at 1.62 Å, 1 Al at 1.74 Å, 1 Na at 2.55 Å, 1 Rb at 2.97 Å
O ×2 at 0.2495 0.7836 0.9086; neighbours 1 Si at 1.62 Å, 1 Al at 1.74 Å, 1 Na at 2.53 Å, 1 Rb at 3.52 Å
O ×2 at 0.7564 0.7859 0.4098; neighbours 1 Si at 1.62 Å, 1 Al at 1.74 Å, 1 Na at 2.54 Å, 1 Rb at 3.39 Å
O ×2 at 0.9247 0.7767 0.5823; neighbours 1 Si at 1.62 Å, 1 Al at 1.74 Å, 1 Na at 2.53 Å, 1 Rb at 3.26 Å
O ×2 at 0.9198 0.9405 0.0012; neighbours 1 Si at 1.62 Å, 1 Al at 1.75 Å, 1 Na at 2.33 Å
O ×2 at 0.5593 0.6498 0.2434; neighbours 1 Si at 1.60 Å, 1 Al at 1.71 Å, 1 Rb at 3.01 Å
O ×2 at 0.0107 0.6589 0.7526; neighbours 1 Si at 1.60 Å, 1 Al at 1.72 Å, 1 Rb at 3.11 Å
O ×2 at 0.3459 0.5310 0.3810; neighbours 1 Si at 1.63 Å, 1 Al at 1.74 Å, 2 Na at 2.39–2.78 Å
O ×2 at 0.5688 0.5265 0.6034; neighbours 1 Si at 1.63 Å, 1 Al at 1.75 Å, 2 Na at 2.34–2.64 Å
O ×2 at 0.0949 0.5603 0.1168; neighbours 1 Si at 1.62 Å, 1 Al at 1.75 Å, 2 Na at 2.44–2.86 Å
O ×2 at 0.8753 0.5497 0.8922; neighbours 1 Si at 1.62 Å, 1 Al at 1.75 Å, 2 Na at 2.34–2.63 Å
O ×2 at 0.4446 0.9173 0.4981; neighbours 1 Si at 1.62 Å, 1 Al at 1.75 Å, 1 Na at 2.34 Å
O ×2 at 0.4329 0.9197 0.8043; neighbours 2 Rb at 2.93–2.97 Å
Volume 313.9 Å³ per formula unit, formation energy -6135 kJ/mol

Rb2Na2Al3Si3O12
Space group Pmn2_1 (No. 31), 44 atoms in the conventional cell
Cell: a = 15.414 Å, b = 8.147 Å, c = 5.187 Å
Rb ×4 at 0.1934 0.3607 0.8517; neighbours 7 O at 2.88–3.44 Å
Na ×2 at 0.0000 0.1472 0.7903; neighbours 7 O at 2.38–2.65 Å
Na ×2 at 0.0000 0.8149 0.3098; neighbours 7 O at 2.35–2.87 Å
Al ×4 at 0.1464 0.8823 0.8430; neighbours 4 O at 1.73–1.77 Å
Al ×2 at 0.0000 0.3885 0.3334; neighbours 4 O at 1.75–1.76 Å
Si ×2 at 0.0000 0.6034 0.8364; neighbours 4 O at 1.62–1.64 Å
Si ×4 at 0.3587 0.9005 0.8426; neighbours 4 O at 1.61–1.63 Å
O ×2 at 0.0000 0.4308 0.9998; neighbours 1 Si at 1.64 Å, 1 Al at 1.76 Å, 1 Na at 2.55 Å, 2 Rb at 3.13 Å
O ×4 at 0.0853 0.7082 0.9183; neighbours 1 Si at 1.62 Å, 1 Al at 1.75 Å, 1 Na at 2.57 Å, 1 Rb at 3.30 Å
O ×2 at 0.0000 0.5626 0.5303; neighbours 1 Si at 1.62 Å, 1 Al at 1.75 Å, 1 Na at 2.35 Å
O ×4 at 0.1116 0.9566 0.5428; neighbours 1 Si at 1.63 Å, 1 Al at 1.75 Å, 2 Na at 2.40–2.65 Å
O ×4 at 0.2573 0.8549 0.8629; neighbours 1 Si at 1.61 Å, 1 Al at 1.73 Å, 2 Rb at 3.18–3.27 Å
O ×4 at 0.3867 0.9586 0.5544; neighbours 1 Si at 1.63 Å, 1 Al at 1.77 Å, 2 Na at 2.38–2.87 Å, 1 Rb at 3.07 Å
O ×4 at 0.4116 0.7350 0.9173; neighbours 1 Si at 1.62 Å, 1 Al at 1.75 Å, 1 Na at 2.55 Å, 2 Rb at 2.88–3.44 Å
Volume 325.6 Å³ per formula unit, formation energy -6276 kJ/mol

RbNa10Al11Si13O48
Space group P1 (No. 1), 83 atoms in the conventional cell
Cell: a = 11.769 Å, b = 12.195 Å, c = 12.620 Å, α = 90.01 °, β = 90.52 °, γ = 90.00 °
Rb: neighbours 5 O at 2.98–3.39 Å
Na: neighbours 3 to 5 O at 2.20–2.87 Å
Al: neighbours 4 O at 1.68–1.80 Å
Si: neighbours 4 O at 1.57–1.65 Å
O: neighbours 0 to 2 Si at 1.57–1.65 Å, 0 to 3 Na at 2.20–2.87 Å, 0 to 2 Al at 1.68–1.80 Å, 0 to 1 Rb at 2.98–3.39 Å
Volume 1811.2 Å³ per formula unit, formation energy -24263 kJ/mol

Rb10NaAl11Si13O48
Space group P1 (No. 1), 83 atoms in the conventional cell
Cell: a = 11.758 Å, b = 12.236 Å, c = 12.359 Å, α = 90.31 °, β = 90.05 °, γ = 90.28 °
Rb: neighbours 5 to 8 O at 2.60–3.75 Å
Na: neighbours 3 O at 2.21–2.29 Å
Al: neighbours 4 O at 1.68–1.81 Å
Si: neighbours 4 O at 1.57–1.65 Å
O: neighbours 0 to 2 Si at 1.57–1.65 Å, 0 to 4 Rb at 2.60–3.75 Å, 0 to 2 Al at 1.68–1.81 Å, 0 to 1 Na at 2.21–2.29 Å
Volume 1777.9 Å³ per formula unit, formation energy -24263 kJ/mol

NaAlS2O8
Space group C2/m (No. 12), 24 atoms in the conventional cell
Cell: a = 7.811 Å, b = 5.017 Å, c = 6.985 Å, β = 92.33 °
Na ×2 at 0.5000 0.5000 0.5000; neighbours 10 O at 2.41–3.05 Å
Al ×2 at 0.5000 0.5000 0.0000; neighbours 6 O at 1.84–1.90 Å
S ×4 at 0.3612 0.0000 0.2164; neighbours 4 O at 1.43–1.49 Å
O ×4 at 0.2926 0.0000 0.4033; neighbours 1 S at 1.43 Å, 3 Na at 2.41–3.05 Å
O ×8 at 0.4707 0.2394 0.1933; neighbours 1 S at 1.49 Å, 1 Al at 1.90 Å, 1 Na at 2.51 Å
O ×4 at 0.2316 0.0000 0.0585; neighbours 1 S at 1.47 Å, 1 Al at 1.84 Å
Volume 136.7 Å³ per formula unit, formation energy -2483 kJ/mol